Crystal structures (computed, ±1.2 kcal/mol per atom)

Ba2HgIn
Space group Pm (No. 6), 4 atoms in the conventional cell
Cell: a = 5.918 Å, b = 4.113 Å, c = 5.920 Å, β = 90.07 °
Ba ×1 at 0.8734 0.5000 0.6277
Ba ×1 at 0.3769 0.5000 0.1226
In ×1 at 0.8780 0.0000 0.1298
Hg ×1 at 0.3718 0.0000 0.6199
Volume 144.1 Å³ per formula unit, formation energy −49 kcal/mol

BaHg2In
Space group Fm-3m (No. 225), 16 atoms in the conventional cell
Cell: a = 7.646 Å
Ba ×4 at 0.5000 0.5000 0.5000
In ×4 at 0.0000 0.0000 0.0000
Hg ×8 at 0.2500 0.2500 0.2500
Volume 111.7 Å³ per formula unit, formation energy −47 kcal/mol

LiBa2Hg
Space group Fm-3m (No. 225), 16 atoms in the conventional cell
Cell: a = 8.355 Å
Ba ×8 at 0.2500 0.2500 0.2500
Li ×4 at 0.0000 0.5000 0.0000
Hg ×4 at 0.0000 0.0000 0.0000
Volume 145.8 Å³ per formula unit, formation energy −25 kcal/mol